Relaxed crystal structures (computed, ±1.2 kcal/mol per atom)

### CaFe2O4
Space group Cmcm (No. 63), 28 atoms in the conventional cell
Cell: a = 3.012 Å, b = 9.835 Å, c = 9.934 Å
Ca ×4 at 0.0000 0.3884 0.7500; neighbours 8 O at 2.28–2.72 Å
Fe ×8 at 0.5000 0.3655 0.0711; neighbours 6 O at 1.91–2.13 Å
O ×8 at 0.0000 0.2314 0.3925; neighbours 3 Fe at 2.01–2.03 Å, 2 Ca at 2.38 Å
O ×4 at 0.5000 0.4376 0.2500; neighbours 2 Fe at 1.91 Å, 2 Ca at 2.28 Å
O ×4 at 0.0000 0.5000 0.0000; neighbours 4 Fe at 2.13 Å, 2 Ca at 2.72 Å
Volume 73.6 Å³ per formula unit, formation energy -354 kcal/mol

---

### KAgO
Space group P4/mmm (No. 123), 3 atoms in the conventional cell
Cell: a = 3.901 Å, c = 4.029 Å
K ×1 at 0.5000 0.5000 0.5000; neighbours 4 O at 2.76 Å
Ag ×1 at 0.0000 0.0000 0.0000; neighbours 2 O at 2.01 Å
O ×1 at 0.0000 0.0000 0.5000; neighbours 2 Ag at 2.01 Å, 4 K at 2.76 Å
Volume 61.3 Å³ per formula unit, formation energy -54 kcal/mol

---

### ErLuHg2
Space group Fm-3m (No. 225), 16 atoms in the conventional cell
Cell: a = 7.222 Å
Er ×4 at 0.5000 0.0000 0.0000; neighbours 8 Hg at 3.13 Å, 6 Lu at 3.61 Å
Lu ×4 at 0.5000 0.5000 0.0000; neighbours 8 Hg at 3.13 Å, 6 Er at 3.61 Å
Hg ×8 at 0.2500 0.7500 0.7500; neighbours 4 Lu at 3.13 Å, 4 Er at 3.13 Å
Volume 94.2 Å³ per formula unit, formation energy -58 kcal/mol